# Relaxed crystal structures (calculated, ±0.05 eV/atom)

YRu2Al10
Space group Cmcm (No. 63), 52 atoms in the conventional cell
Cell: a = 9.030 Å, b = 10.184 Å, c = 9.077 Å
Y ×4 at 0.0000 0.6283 0.2500; neighbours 16 Al at 3.12–3.68 Å, 4 Ru at 3.43 Å
Al ×8 at 0.0000 0.8764 0.0486; neighbours 6 Al at 2.61–2.82 Å, 2 Ru at 2.64 Å, 1 Y at 3.12 Å
Al ×8 at 0.7252 0.0000 0.0000; neighbours 2 Ru at 2.56 Å, 8 Al at 2.70–2.86 Å, 2 Y at 3.32 Å
Al ×8 at 0.0000 0.6567 0.6001; neighbours 2 Ru at 2.61 Å, 8 Al at 2.61–2.90 Å, 2 Y at 3.19 Å
Al ×8 at 0.2218 0.8641 0.2500; neighbours 2 Ru at 2.56 Å, 8 Al at 2.64–2.87 Å, 2 Y at 3.13–3.68 Å
Al ×8 at 0.8494 0.1306 0.2500; neighbours 7 Al at 2.64–2.90 Å, 2 Ru at 2.73 Å, 1 Y at 3.16 Å
Ru ×8 at 0.2500 0.7500 0.0000; neighbours 10 Al at 2.56–2.73 Å, 2 Y at 3.43 Å
Volume 208.7 Å³ per formula unit, formation energy -0.531 eV/atom

Zr6Ru7Al16
Space group Fm-3m (No. 225), 116 atoms in the conventional cell
Cell: a = 12.267 Å
Zr ×24 at 0.2937 0.0000 0.5000; neighbours 8 Al at 2.88–2.98 Å, 5 Ru at 3.11–3.60 Å, 4 Zr at 3.58 Å
Al ×32 at 0.3367 0.3367 0.8367; neighbours 3 Ru at 2.50 Å, 6 Al at 2.77–3.01 Å, 3 Zr at 2.88 Å
Al ×32 at 0.1196 0.1196 0.6196; neighbours 4 Ru at 2.54–2.70 Å, 6 Al at 2.77–2.94 Å, 3 Zr at 2.98 Å
Ru ×24 at 0.0000 0.2500 0.7500; neighbours 8 Al at 2.50–2.70 Å, 4 Zr at 3.11 Å
Ru ×4 at 0.0000 0.0000 0.5000; neighbours 8 Al at 2.54 Å, 6 Zr at 3.60 Å
Volume 461.4 Å³ per formula unit, formation energy -0.646 eV/atom

Al5S8
Space group Cm (No. 8), 26 atoms in the conventional cell
Cell: a = 11.870 Å, b = 6.982 Å, c = 6.901 Å, β = 124.23 °
Al ×4 at 0.8676 0.2371 0.3720; neighbours 6 S at 2.34–2.46 Å
Al ×2 at 0.1370 0.5000 0.3634; neighbours 6 S at 2.33–2.48 Å
Al ×2 at 0.1279 0.5000 0.8927; neighbours 6 S at 2.34–2.46 Å
Al ×2 at 0.7473 0.5000 0.7543; neighbours 4 S at 2.27 Å
S ×4 at 0.1290 0.2552 0.1260; neighbours 3 Al at 2.33 Å
S ×2 at 0.3697 0.5000 0.1287; neighbours 3 Al at 2.37 Å
S ×2 at 0.3735 0.5000 0.6165; neighbours 3 Al at 2.33 Å
S ×4 at 0.1166 0.7319 0.6144; neighbours 4 Al at 2.27–2.48 Å
S ×2 at 0.8818 0.5000 0.6173; neighbours 4 Al at 2.27–2.44 Å
S ×2 at 0.8854 0.5000 0.1522; neighbours 4 Al at 2.27–2.48 Å
Volume 236.5 Å³ per formula unit, formation energy -1.175 eV/atom